# Crystal structures (computed, from a machine-learned potential, ±0.05 eV per atom)

### SbP4O12
Space group C2/m (No. 12), 68 atoms in the conventional cell
Cell: a = 17.665 Å, b = 12.767 Å, c = 5.421 Å, β = 107.10 °
Sb ×4 at 0.2500 0.2500 0.0000; neighbours 6 O at 2.06–2.13 Å
P ×8 at 0.8049 0.8838 0.5520; neighbours 4 O at 1.50–1.58 Å
P ×8 at 0.4171 0.2278 0.8588; neighbours 4 O at 1.44–1.64 Å
O ×4 at 0.8318 0.0000 0.6328; neighbours 2 P at 1.58 Å
O ×8 at 0.2249 0.1218 0.7373; neighbours 1 P at 1.50 Å, 1 Sb at 2.13 Å
O ×8 at 0.3842 0.6755 0.6554; neighbours 2 P at 1.55–1.64 Å
O ×8 at 0.7453 0.1497 0.6859; neighbours 1 P at 1.51 Å, 1 Sb at 2.11 Å
O ×8 at 0.5816 0.1305 0.2741; neighbours 1 P at 1.44 Å
O ×8 at 0.6300 0.7609 0.9444; neighbours 1 P at 1.54 Å, 1 Sb at 2.06 Å
O ×4 at 0.5000 0.2805 0.0000; neighbours 2 P at 1.59 Å
Volume 292.1 Å³ per formula unit, formation energy -35.07 eV per formula unit

### YTiPS2O12
Space group Cc (No. 9), 204 atoms in the conventional cell
Cell: a = 15.102 Å, b = 8.694 Å, c = 22.677 Å, β = 90.51 °
Y ×4 at 0.5007 0.5092 0.6356; neighbours 6 O at 2.13–2.24 Å
Y ×4 at 0.6668 0.0023 0.3022; neighbours 6 O at 2.12–2.26 Å
Y ×4 at 0.8305 0.5006 0.9693; neighbours 6 O at 2.13–2.26 Å
Ti ×4 at 0.9991 0.9975 0.3519; neighbours 6 O at 1.85–2.01 Å
Ti ×4 at 0.6651 0.9938 0.0185; neighbours 6 O at 1.87–2.03 Å
Ti ×4 at 0.8309 0.5232 0.6854; neighbours 6 O at 1.80–2.09 Å
P ×4 at 0.8728 0.8405 0.7501; neighbours 4 O at 1.49–1.58 Å
P ×4 at 0.6460 0.2751 0.4160; neighbours 4 O at 1.49–1.57 Å
P ×4 at 0.7034 0.3237 0.0826; neighbours 4 O at 1.49–1.59 Å
S ×4 at 0.9767 0.2827 0.7501; neighbours 4 O at 1.45–1.49 Å
S ×4 at 0.6499 0.3975 0.7513; neighbours 4 O at 1.44–1.49 Å
S ×4 at 0.5378 0.8269 0.4184; neighbours 4 O at 1.44–1.49 Å
S ×4 at 0.8150 0.8919 0.4170; neighbours 4 O at 1.45–1.48 Å
S ×4 at 0.8125 0.7686 0.0845; neighbours 4 O at 1.45–1.48 Å
S ×4 at 0.9843 0.3866 0.0833; neighbours 4 O at 1.44–1.49 Å
O ×4 at 0.5163 0.6988 0.7018; neighbours 1 S at 1.45 Å, 1 Y at 2.24 Å
O ×4 at 0.9079 0.9199 0.6972; neighbours 1 P at 1.49 Å, 1 Y at 2.13 Å
O ×4 at 0.5961 0.3992 0.6984; neighbours 1 S at 1.44 Å, 1 Y at 2.23 Å
O ×4 at 0.9576 0.8231 0.3000; neighbours 1 S at 1.49 Å, 1 Ti at 2.01 Å
O ×4 at 0.6060 0.5218 0.3009; neighbours 1 S at 1.49 Å, 1 Ti at 2.01 Å
O ×4 at 0.9358 0.1376 0.3038; neighbours 1 P at 1.55 Å, 1 Ti at 1.89 Å
O ×4 at 0.6752 0.1853 0.3636; neighbours 1 P at 1.49 Å, 1 Y at 2.12 Å
O ×4 at 0.5681 0.9130 0.3682; neighbours 1 S at 1.44 Å, 1 Y at 2.26 Å
O ×4 at 0.7568 0.8802 0.3663; neighbours 1 S at 1.45 Å, 1 Y at 2.25 Å
O ×4 at 0.6254 0.8366 0.9682; neighbours 1 P at 1.57 Å, 1 Ti at 1.88 Å
O ×4 at 0.7715 0.0270 0.9662; neighbours 1 S at 1.48 Å, 1 Ti at 2.03 Å
O ×4 at 0.5965 0.1492 0.9706; neighbours 1 S at 1.49 Å, 1 Ti at 2.02 Å
O ×4 at 0.8506 0.6896 0.0344; neighbours 1 S at 1.45 Å, 1 Y at 2.23 Å
O ×4 at 0.7407 0.4152 0.0333; neighbours 1 P at 1.49 Å, 1 Y at 2.13 Å
O ×4 at 0.9307 0.3895 0.0304; neighbours 1 S at 1.44 Å, 1 Y at 2.26 Å
O ×4 at 0.7910 0.3378 0.6325; neighbours 1 S at 1.47 Å, 1 Ti at 2.09 Å
O ×4 at 0.9391 0.5382 0.6334; neighbours 1 S at 1.48 Å, 1 Ti at 2.03 Å
O ×4 at 0.7646 0.6512 0.6391; neighbours 1 P at 1.59 Å, 1 Ti at 1.82 Å
O ×4 at 0.8740 0.1127 0.6038; neighbours 1 S at 1.45 Å, 1 Y at 2.23 Å
O ×4 at 0.5080 0.2712 0.5977; neighbours 1 S at 1.45 Å, 1 Y at 2.24 Å
O ×4 at 0.6102 0.6320 0.5971; neighbours 1 P at 1.50 Å, 1 Y at 2.16 Å
O ×4 at 0.5577 0.3585 0.4001; neighbours 1 P at 1.56 Å, 1 Ti at 1.85 Å
O ×4 at 0.5424 0.6598 0.4055; neighbours 1 S at 1.48 Å, 1 Ti at 1.97 Å
O ×4 at 0.8940 0.9846 0.4026; neighbours 1 S at 1.48 Å, 1 Ti at 1.97 Å
O ×4 at 0.5374 0.0962 0.2690; neighbours 1 S at 1.46 Å, 1 Y at 2.24 Å
O ×4 at 0.6691 0.7606 0.2677; neighbours 1 S at 1.45 Å, 1 Y at 2.24 Å
O ×4 at 0.7797 0.1118 0.2636; neighbours 1 P at 1.50 Å, 1 Y at 2.15 Å
O ×4 at 0.7278 0.8417 0.0662; neighbours 1 S at 1.48 Å, 1 Ti at 1.95 Å
O ×4 at 0.7083 0.1502 0.0677; neighbours 1 P at 1.55 Å, 1 Ti at 1.87 Å
O ×4 at 0.5663 0.9772 0.0739; neighbours 1 S at 1.49 Å, 1 Ti at 1.96 Å
O ×4 at 0.7144 0.6086 0.9341; neighbours 1 P at 1.50 Å, 1 Y at 2.14 Å
O ×4 at 0.8430 0.2615 0.9344; neighbours 1 S at 1.45 Å, 1 Y at 2.23 Å
O ×4 at 0.9473 0.6305 0.9321; neighbours 1 S at 1.45 Å, 1 Y at 2.26 Å
O ×4 at 0.8918 0.3501 0.7318; neighbours 1 S at 1.47 Å, 1 Ti at 2.05 Å
O ×4 at 0.8740 0.6624 0.7371; neighbours 1 P at 1.58 Å, 1 Ti at 1.80 Å
O ×4 at 0.7332 0.4815 0.7411; neighbours 1 S at 1.47 Å, 1 Ti at 1.98 Å
Volume 248.1 Å³ per formula unit, formation energy -41.75 eV per formula unit

### Sc2RuNi
Space group Fm-3m (No. 225), 16 atoms in the conventional cell
Cell: a = 6.342 Å
Sc ×8 at 0.2500 0.2500 0.7500; neighbours 4 Ru at 2.75 Å, 4 Ni at 2.75 Å, 6 Sc at 3.17 Å
Ni ×4 at 0.0000 0.0000 0.0000; neighbours 8 Sc at 2.75 Å, 6 Ru at 3.17 Å
Ru ×4 at 0.5000 0.5000 0.5000; neighbours 8 Sc at 2.75 Å, 6 Ni at 3.17 Å
Volume 63.8 Å³ per formula unit, formation energy -2.28 eV per formula unit

### Sc7As3
Space group I4/mcm (No. 140), 80 atoms in the conventional cell
Cell: a = 14.325 Å, c = 8.013 Å
Sc ×16 at 0.3318 0.8318 0.8046; neighbours 4 As at 2.65–3.14 Å, 11 Sc at 3.11–3.95 Å
Sc ×16 at 0.6193 0.6258 0.5000; neighbours 5 As at 2.67–2.90 Å, 12 Sc at 3.19–4.01 Å
Sc ×16 at 0.3281 0.0191 0.0000; neighbours 3 As at 2.79–2.95 Å, 12 Sc at 3.10–4.04 Å
Sc ×4 at 0.5000 0.5000 0.2500; neighbours 4 As at 2.78 Å, 10 Sc at 3.19–4.01 Å
Sc ×4 at 0.5000 0.0000 0.2500; neighbours 14 Sc at 3.19–4.01 Å
As ×16 at 0.1941 0.0000 0.7500; neighbours 9 Sc at 2.78–3.14 Å
As ×8 at 0.7195 0.2195 0.5000; neighbours 8 Sc at 2.65–2.95 Å
Volume 205.5 Å³ per formula unit, formation energy -9.82 eV per formula unit